## Relaxed crystal structure (computed, machine-learned potential, ±0.7 kcal/mol per atom)

### Li3ClO
Space group Pm-3m (No. 221), 5 atoms in the conventional cell
Cell: a = 3.831 Å
Li ×3 at 0.0000 0.5000 0.5000; neighbours 2 O at 1.92 Å, 4 Cl at 2.71 Å
Cl ×1 at 0.0000 0.0000 0.0000; neighbours 12 Li at 2.71 Å
O ×1 at 0.5000 0.5000 0.5000; neighbours 6 Li at 1.92 Å
Volume 56.2 Å³ per formula unit, formation energy -239 kcal/mol
Same arrangement of atoms: RbVF3, KFeF3, RbCaF3, TlNiF3